# Relaxed crystal structures (computed, machine-learned potential, ±1.2 kcal/mol per atom)

### Cs2ICl6F
Space group Fm-3m (No. 225), 40 atoms in the conventional cell
Cell: a = 10.328 Å
Cs ×8 at 0.7500 0.7500 0.2500
I ×4 at 0.5000 0.5000 0.0000
Cl ×24 at 0.7561 0.0000 0.0000
F ×4 at 0.5000 0.5000 0.5000
Volume 275.4 Å³ per formula unit, formation energy −245 kcal/mol

---

### Cs3P7
Space group P4_1 (No. 76), 40 atoms in the conventional cell
Cell: a = 8.954 Å, c = 16.525 Å
Cs ×4 at 0.2407 0.8822 0.0008
Cs ×4 at 0.9145 0.2323 0.8386
Cs ×4 at 0.5236 0.3365 0.9952
P ×4 at 0.2857 0.1026 0.8118
P ×4 at 0.9431 0.5964 0.9429
P ×4 at 0.6092 0.9745 0.8929
P ×4 at 0.8550 0.5259 0.0596
P ×4 at 0.1283 0.2911 0.0318
P ×4 at 0.4965 0.8413 0.7029
P ×4 at 0.5072 0.7844 0.8387
Volume 331.2 Å³ per formula unit, formation energy −118 kcal/mol